## Crystal structures (computed, ±0.04 eV per atom)

### Sr2Ca2NdMn5O15
Space group P1 (No. 1), 50 atoms in the conventional cell
Cell: a = 5.379 Å, b = 9.210 Å, c = 11.864 Å, α = 97.31 °, β = 102.98 °, γ = 106.52 °
Sr ×1 at 0.1456 0.3474 0.9479; neighbours 12 O at 2.45–2.95 Å
Sr ×1 at 0.5435 0.9476 0.1488; neighbours 12 O at 2.45–2.94 Å
Sr ×1 at 0.9494 0.5537 0.3515; neighbours 12 O at 2.45–2.93 Å
Sr ×1 at 0.3521 0.1525 0.5519; neighbours 12 O at 2.44–2.94 Å
Ca ×1 at 0.4525 0.0439 0.8464; neighbours 12 O at 2.36–3.02 Å
Ca ×1 at 0.8533 0.6423 0.0468; neighbours 12 O at 2.37–3.01 Å
Ca ×1 at 0.6645 0.8567 0.4526; neighbours 12 O at 2.37–3.03 Å
Ca ×1 at 0.0569 0.4482 0.6505; neighbours 12 O at 2.36–3.02 Å
Nd ×1 at 0.7542 0.7482 0.7498; neighbours 12 O at 2.34–3.04 Å
Nd ×1 at 0.2510 0.2521 0.2509; neighbours 12 O at 2.37–3.01 Å
Mn ×1 at 0.5006 0.5016 0.5010; neighbours 6 O at 1.89–1.91 Å
Mn ×1 at 0.6993 0.3002 0.0978; neighbours 6 O at 1.88–1.93 Å
Mn ×1 at 0.0981 0.8980 0.2997; neighbours 6 O at 1.89–1.93 Å
Mn ×1 at 0.9039 0.1007 0.7007; neighbours 6 O at 1.89–1.93 Å
Mn ×1 at 0.3022 0.6989 0.9005; neighbours 6 O at 1.89–1.92 Å
Mn ×1 at 0.6005 0.3981 0.7996; neighbours 6 O at 1.89–1.93 Å
Mn ×1 at 0.8013 0.1990 0.4016; neighbours 6 O at 1.88–1.92 Å
Mn ×1 at 0.2029 0.8007 0.5993; neighbours 6 O at 1.89–1.92 Å
Mn ×1 at 0.9975 0.9990 0.9992; neighbours 6 O at 1.90–1.92 Å
Mn ×1 at 0.4018 0.6025 0.2002; neighbours 6 O at 1.89–1.93 Å
O ×1 at 0.1520 0.3489 0.4645; neighbours 2 Mn at 1.91 Å, 1 Ca at 2.50 Å, 2 Sr at 2.57–2.77 Å, 1 Nd at 2.79 Å
O ×1 at 0.3429 0.1532 0.0682; neighbours 2 Mn at 1.91–1.93 Å, 1 Nd at 2.45 Å, 2 Sr at 2.61–2.72 Å, 1 Ca at 2.94 Å
O ×1 at 0.7441 0.7542 0.2702; neighbours 2 Mn at 1.89–1.91 Å, 2 Ca at 2.43–2.96 Å, 2 Sr at 2.59–2.73 Å
O ×1 at 0.5652 0.9356 0.6684; neighbours 2 Mn at 1.91–1.93 Å, 1 Nd at 2.43 Å, 2 Ca at 2.49–2.78 Å, 1 Sr at 2.92 Å
O ×1 at 0.9550 0.5472 0.8623; neighbours 2 Mn at 1.90–1.92 Å, 2 Ca at 2.49–2.79 Å, 1 Sr at 2.56 Å, 1 Nd at 2.74 Å
O ×1 at 0.2365 0.2646 0.7381; neighbours 2 Mn at 1.90 Å, 2 Ca at 2.41–2.91 Å, 2 Sr at 2.59–2.70 Å
O ×1 at 0.4416 0.0582 0.3341; neighbours 2 Mn at 1.92 Å, 1 Nd at 2.50 Å, 2 Sr at 2.54–2.81 Å, 1 Ca at 2.83 Å
O ×1 at 0.8374 0.6646 0.5396; neighbours 2 Mn at 1.91 Å, 2 Ca at 2.46–2.90 Å, 1 Sr at 2.60 Å, 1 Nd at 2.69 Å
O ×1 at 0.6428 0.8548 0.9275; neighbours 2 Mn at 1.91 Å, 2 Ca at 2.45–2.89 Å, 1 Nd at 2.48 Å, 1 Sr at 2.87 Å
O ×1 at 0.0508 0.4467 0.1375; neighbours 2 Mn at 1.90–1.93 Å, 2 Sr at 2.53–2.83 Å, 1 Ca at 2.57 Å, 1 Nd at 2.69 Å
O ×1 at 0.4027 0.5512 0.3511; neighbours 2 Mn at 1.89–1.91 Å, 2 Sr at 2.45–2.93 Å, 1 Nd at 2.67 Å, 1 Ca at 2.73 Å
O ×1 at 0.6119 0.3646 0.9541; neighbours 2 Mn at 1.88 Å, 2 Sr at 2.45–2.94 Å, 2 Ca at 2.49–2.86 Å
O ×1 at 0.0091 0.9649 0.1542; neighbours 2 Mn at 1.90–1.91 Å, 2 Sr at 2.45–2.94 Å, 1 Nd at 2.57 Å, 1 Ca at 2.88 Å
O ×1 at 0.8059 0.1537 0.5521; neighbours 2 Mn at 1.88 Å, 2 Sr at 2.44–2.94 Å, 2 Ca at 2.64–2.65 Å
O ×1 at 0.1953 0.7582 0.7527; neighbours 2 Mn at 1.92 Å, 2 Nd at 2.34–3.04 Å, 2 Ca at 2.56–2.77 Å
O ×1 at 0.0113 0.0382 0.8464; neighbours 2 Mn at 1.91 Å, 2 Ca at 2.36–3.02 Å, 1 Nd at 2.60 Å, 1 Sr at 2.77 Å
O ×1 at 0.2178 0.8453 0.4492; neighbours 2 Mn at 1.89–1.92 Å, 2 Ca at 2.37–3.02 Å, 2 Sr at 2.63–2.75 Å
O ×1 at 0.6198 0.4517 0.6505; neighbours 2 Mn at 1.91 Å, 2 Ca at 2.36–3.02 Å, 1 Nd at 2.65 Å, 1 Sr at 2.68 Å
O ×1 at 0.4155 0.6456 0.0477; neighbours 2 Mn at 1.89–1.91 Å, 2 Ca at 2.37–3.01 Å, 2 Sr at 2.68–2.71 Å
O ×1 at 0.8051 0.2442 0.2479; neighbours 2 Mn at 1.92 Å, 2 Nd at 2.37–3.01 Å, 2 Sr at 2.66–2.77 Å
O ×1 at 0.7333 0.2323 0.7677; neighbours 2 Mn at 1.89–1.91 Å, 2 Ca at 2.39–2.96 Å, 2 Sr at 2.56–2.76 Å
O ×1 at 0.9594 0.0461 0.3693; neighbours 2 Mn at 1.88–1.92 Å, 1 Ca at 2.47 Å, 2 Sr at 2.52–2.88 Å, 1 Nd at 2.83 Å
O ×1 at 0.3522 0.6387 0.5768; neighbours 2 Mn at 1.90 Å, 2 Ca at 2.41–2.99 Å, 1 Nd at 2.48 Å, 1 Sr at 2.89 Å
O ×1 at 0.1411 0.8367 0.9676; neighbours 2 Mn at 1.90–1.92 Å, 2 Ca at 2.45–2.91 Å, 1 Sr at 2.54 Å, 1 Nd at 2.79 Å
O ×1 at 0.5557 0.4422 0.1719; neighbours 2 Mn at 1.92 Å, 1 Nd at 2.47 Å, 2 Sr at 2.50–2.89 Å, 1 Ca at 2.87 Å
O ×1 at 0.0488 0.9571 0.6319; neighbours 2 Mn at 1.90 Å, 2 Ca at 2.47–2.80 Å, 1 Sr at 2.50 Å, 1 Nd at 2.85 Å
O ×1 at 0.2156 0.7470 0.2240; neighbours 2 Mn at 1.89–1.91 Å, 2 Ca at 2.39–3.03 Å, 2 Sr at 2.57–2.78 Å
O ×1 at 0.6297 0.3523 0.4278; neighbours 2 Mn at 1.91–1.92 Å, 1 Nd at 2.43 Å, 2 Sr at 2.56–2.81 Å, 1 Ca at 2.93 Å
O ×1 at 0.4492 0.5623 0.8246; neighbours 2 Mn at 1.90–1.93 Å, 1 Nd at 2.42 Å, 2 Ca at 2.46–2.87 Å, 1 Sr at 2.95 Å
O ×1 at 0.8210 0.1484 0.0254; neighbours 2 Mn at 1.89–1.91 Å, 1 Ca at 2.42 Å, 2 Sr at 2.57–2.81 Å, 1 Nd at 2.96 Å
Volume 268.8 Å³ per formula unit, formation energy -65.96 eV per formula unit

### Sr3CaI8
Space group Cm (No. 8), 24 atoms in the conventional cell
Cell: a = 12.291 Å, b = 10.050 Å, c = 9.338 Å, β = 121.20 °
Sr ×4 at 0.0419 0.2396 0.5216; neighbours 7 I at 3.21–3.50 Å
Sr ×2 at 0.0033 0.5000 0.0231; neighbours 8 I at 3.28–3.63 Å
Ca ×2 at 0.4449 0.5000 0.9027; neighbours 6 I at 3.07–3.21 Å
I ×4 at 0.8597 0.7289 0.6896; neighbours 1 Ca at 3.21 Å, 3 Sr at 3.35–3.52 Å
I ×2 at 0.1648 0.5000 0.8128; neighbours 1 Ca at 3.09 Å, 3 Sr at 3.44–3.50 Å
I ×4 at 0.0734 0.7983 0.1901; neighbours 1 Ca at 3.07 Å, 2 Sr at 3.28–3.33 Å
I ×2 at 0.3332 0.5000 0.3331; neighbours 3 Sr at 3.29–3.56 Å
I ×2 at 0.6585 0.5000 0.8152; neighbours 1 Ca at 3.13 Å, 3 Sr at 3.36–3.63 Å
I ×2 at 0.9074 0.5000 0.3015; neighbours 3 Sr at 3.21–3.37 Å
Volume 493.3 Å³ per formula unit, formation energy -22.80 eV per formula unit

### Ti2S3O12
Space group P-1 (No. 2), 34 atoms in the conventional cell
Cell: a = 8.334 Å, b = 8.369 Å, c = 8.852 Å, α = 62.13 °, β = 62.81 °, γ = 60.63 °
Ti ×2 at 0.1445 0.1426 0.5686; neighbours 6 O at 1.97–2.06 Å
Ti ×2 at 0.3531 0.3547 0.9464; neighbours 6 O at 1.97–2.06 Å
S ×2 at 0.9629 0.2517 0.2485; neighbours 4 O at 1.45–1.47 Å
S ×2 at 0.5332 0.9659 0.2528; neighbours 4 O at 1.46–1.47 Å
S ×2 at 0.2444 0.5478 0.2448; neighbours 4 O at 1.46–1.48 Å
O ×2 at 0.9940 0.1989 0.4193; neighbours 1 S at 1.47 Å, 1 Ti at 1.97 Å
O ×2 at 0.3842 0.9761 0.4240; neighbours 1 S at 1.46 Å, 1 Ti at 2.04 Å
O ×2 at 0.2020 0.3935 0.4081; neighbours 1 S at 1.46 Å, 1 Ti at 2.06 Å
O ×2 at 0.1478 0.2396 0.1059; neighbours 1 S at 1.47 Å, 1 Ti at 2.00 Å
O ×2 at 0.5108 0.1592 0.1217; neighbours 1 S at 1.46 Å, 1 Ti at 2.05 Å
O ×2 at 0.2247 0.5362 0.0941; neighbours 1 S at 1.47 Å, 1 Ti at 2.04 Å
O ×2 at 0.8929 0.1164 0.2612; neighbours 1 S at 1.45 Å, 1 Ti at 2.06 Å
O ×2 at 0.7236 0.8854 0.2792; neighbours 1 S at 1.47 Å, 1 Ti at 1.97 Å
O ×2 at 0.1135 0.7366 0.2670; neighbours 1 S at 1.46 Å, 1 Ti at 2.04 Å
O ×2 at 0.8243 0.4490 0.2127; neighbours 1 S at 1.46 Å, 1 Ti at 2.06 Å
O ×2 at 0.5211 0.8398 0.1907; neighbours 1 S at 1.46 Å, 1 Ti at 2.06 Å
O ×2 at 0.4435 0.5311 0.2058; neighbours 1 S at 1.48 Å, 1 Ti at 1.97 Å
Volume 227.2 Å³ per formula unit, formation energy -34.94 eV per formula unit

### Zn2V3O8
Space group P31c (No. 159), 26 atoms in the conventional cell
Cell: a = 5.802 Å, c = 9.415 Å
V ×6 at 0.8608 0.1828 0.7448; neighbours 6 O at 1.74–2.04 Å, 2 V at 2.81 Å
Zn ×2 at 0.6667 0.3333 0.0189; neighbours 6 O at 2.08–2.11 Å
Zn ×2 at 0.6667 0.3333 0.4294; neighbours 4 O at 1.94–1.97 Å
O ×2 at 0.0000 0.0000 0.3567; neighbours 3 V at 1.93 Å
O ×2 at 0.3333 0.6667 0.1390; neighbours 1 Zn at 1.97 Å, 3 V at 2.00 Å
O ×6 at 0.8519 0.1751 0.1419; neighbours 2 V at 1.74–2.04 Å, 1 Zn at 2.08 Å
O ×6 at 0.5054 0.4732 0.8631; neighbours 2 Zn at 1.94–2.11 Å, 2 V at 1.94–2.02 Å
Volume 137.2 Å³ per formula unit, formation energy -29.59 eV per formula unit

### Na3ThP3O11
Space group P-1 (No. 2), 36 atoms in the conventional cell
Cell: a = 6.447 Å, b = 8.656 Å, c = 8.847 Å, α = 109.56 °, β = 93.22 °, γ = 103.71 °
Na ×2 at 0.4026 0.1780 0.5626; neighbours 5 O at 2.33–2.62 Å
Na ×2 at 0.3648 0.9948 0.1348; neighbours 7 O at 2.24–2.83 Å
Na ×2 at 0.3045 0.5918 0.0425; neighbours 7 O at 2.41–3.04 Å
Th ×2 at 0.9251 0.6649 0.7112; neighbours 9 O at 2.33–2.86 Å
P ×2 at 0.9041 0.2219 0.6384; neighbours 4 O at 1.50–1.61 Å
P ×2 at 0.5934 0.3824 0.2960; neighbours 4 O at 1.52–1.55 Å
P ×2 at 0.8547 0.8624 0.1291; neighbours 4 O at 1.49–1.62 Å
O ×2 at 0.2267 0.5280 0.5557; neighbours 1 P at 1.55 Å, 2 Th at 2.38–2.72 Å
O ×2 at 0.5936 0.7398 0.6649; neighbours 1 P at 1.54 Å, 2 Na at 2.33–2.35 Å, 1 Th at 2.43 Å
O ×2 at 0.2920 0.7202 0.8345; neighbours 1 P at 1.55 Å, 1 Th at 2.42 Å, 3 Na at 2.45–2.83 Å
O ×2 at 0.9872 0.9658 0.8387; neighbours 1 P at 1.52 Å, 1 Na at 2.39 Å, 1 Th at 2.39 Å
O ×2 at 0.0850 0.2795 0.0032; neighbours 1 P at 1.53 Å, 1 Th at 2.42 Å, 2 Na at 2.63–3.04 Å
O ×2 at 0.3779 0.1424 0.8951; neighbours 1 P at 1.49 Å, 3 Na at 2.24–2.81 Å
O ×2 at 0.2985 0.9002 0.3522; neighbours 1 P at 1.50 Å, 3 Na at 2.35–2.41 Å
O ×2 at 0.0576 0.7975 0.5329; neighbours 1 P at 1.51 Å, 1 Th at 2.33 Å
O ×2 at 0.9157 0.4041 0.7462; neighbours 1 P at 1.53 Å, 1 Th at 2.37 Å, 1 Na at 2.41 Å
O ×2 at 0.1119 0.1802 0.7081; neighbours 2 P at 1.61 Å, 1 Na at 2.33 Å
O ×2 at 0.5067 0.4976 0.7565; neighbours 1 P at 1.52 Å, 3 Na at 2.52–2.87 Å, 1 Th at 2.86 Å
Volume 223.5 Å³ per formula unit, formation energy -51.92 eV per formula unit

### ZnCrSi2O6
Space group P-1 (No. 2), 20 atoms in the conventional cell
Cell: a = 5.295 Å, b = 6.609 Å, c = 6.981 Å, α = 87.44 °, β = 73.70 °, γ = 75.71 °
Zn ×2 at 0.7429 0.2453 0.7679; neighbours 4 O at 1.89–2.08 Å
Cr ×2 at 0.7536 0.9037 0.1038; neighbours 6 O at 2.00–2.52 Å
Si ×2 at 0.2219 0.2209 0.3863; neighbours 4 O at 1.60–1.64 Å
Si ×2 at 0.2695 0.6116 0.7853; neighbours 4 O at 1.61–1.64 Å
O ×2 at 0.4596 0.3436 0.3726; neighbours 2 Si at 1.63 Å
O ×2 at 0.0268 0.6230 0.6833; neighbours 2 Si at 1.62–1.64 Å
O ×2 at 0.1069 0.1575 0.6114; neighbours 1 Si at 1.60 Å, 1 Zn at 1.89 Å, 1 Cr at 2.29 Å
O ×2 at 0.3606 0.3805 0.8656; neighbours 1 Si at 1.61 Å, 1 Zn at 1.94 Å, 1 Cr at 2.10 Å
O ×2 at 0.8398 0.2056 0.0382; neighbours 1 Si at 1.64 Å, 2 Cr at 2.06–2.16 Å, 1 Zn at 2.08 Å
O ×2 at 0.6427 0.9711 0.7755; neighbours 1 Si at 1.62 Å, 2 Cr at 2.00–2.52 Å, 1 Zn at 2.00 Å
Volume 113.6 Å³ per formula unit, formation energy -26.33 eV per formula unit


## Crystal structures (±0.05 eV/atom)

### V5Al8
Space group Cm (No. 8), 52 atoms in the conventional cell
Cell: a = 9.117 Å, b = 13.083 Å, c = 7.920 Å, β = 124.13 °
Al ×4 at 0.5134 0.1316 0.6510; neighbours 4 V at 2.64–2.71 Å, 7 Al at 2.76–3.02 Å
Al ×2 at 0.6563 0.0000 0.3987; neighbours 3 V at 2.59–2.63 Å, 7 Al at 2.79–2.87 Å
Al ×4 at 0.4339 0.8234 0.2654; neighbours 5 V at 2.61–2.82 Å, 5 Al at 2.70–2.93 Å
Al ×4 at 0.5537 0.2044 0.0172; neighbours 4 V at 2.61–2.78 Å, 6 Al at 2.76–2.90 Å
Al ×4 at 0.1813 0.8262 0.7341; neighbours 7 Al at 2.65–2.91 Å, 4 V at 2.67–2.97 Å
Al ×4 at 0.3730 0.3651 0.3519; neighbours 5 V at 2.65–3.12 Å, 6 Al at 2.67–2.95 Å
Al ×2 at 0.2500 0.0000 0.5886; neighbours 5 V at 2.58–2.74 Å, 5 Al at 2.76–2.83 Å
Al ×4 at 0.3261 0.3225 0.6478; neighbours 7 Al at 2.65–3.02 Å, 5 V at 2.68–2.78 Å
Al ×2 at 0.6444 0.0000 0.0004; neighbours 4 V at 2.63–2.75 Å, 7 Al at 2.63–2.95 Å
Al ×2 at 0.3552 0.0000 1.0000; neighbours 4 V at 2.63–2.80 Å, 7 Al at 2.63–2.93 Å
V ×2 at 0.3458 0.0000 0.3378; neighbours 7 Al at 2.58–2.72 Å, 6 V at 2.69–3.59 Å
V ×4 at 0.8238 0.1672 0.9929; neighbours 8 Al at 2.61–2.75 Å, 5 V at 2.62–3.66 Å
V ×2 at 0.0013 0.0000 0.6636; neighbours 4 V at 2.60–3.64 Å, 9 Al at 2.63–2.80 Å
V ×4 at 0.1751 0.8285 0.3553; neighbours 4 V at 2.65–2.86 Å, 9 Al at 2.68–3.12 Å
V ×2 at 0.7878 0.0000 0.7910; neighbours 7 V at 2.62–3.59 Å, 6 Al at 2.63–2.71 Å
V ×4 at 0.1029 0.9001 0.9954; neighbours 8 V at 2.60–3.66 Å, 5 Al at 2.62–2.73 Å
V ×2 at 0.9931 0.0000 0.1982; neighbours 4 Al at 2.63–2.70 Å, 9 V at 2.65–3.64 Å
Volume 195.5 Å³ per formula unit, formation energy -0.216 eV/atom

### TbErIr2
Space group Fm-3m (No. 225), 16 atoms in the conventional cell
Cell: a = 6.775 Å
Tb ×4 at 0.0000 0.5000 0.5000; neighbours 8 Ir at 2.93 Å, 6 Er at 3.39 Å, 12 Tb at 4.79 Å
Er ×4 at 0.0000 0.0000 0.5000; neighbours 8 Ir at 2.93 Å, 6 Tb at 3.39 Å
Ir ×8 at 0.2500 0.7500 0.2500; neighbours 4 Tb at 2.93 Å, 4 Er at 2.93 Å, 6 Ir at 3.39 Å
Volume 77.7 Å³ per formula unit, formation energy -0.791 eV/atom